MgFe10O9F11 polymorphs (calculated, machine-learned potential, ±5 kcal/mol)

A) P1, 344.7 Å³ per formula unit, relative energy 12.4 kcal/mol; a = 4.723 Å, b = 4.833 Å, c = 15.160 Å, α = 89.6 °, β = 89.7 °, γ = 85.0 °
   Mg: 4 F at 1.88–2.02 Å, 2 O at 1.96–2.04 Å
   Fe: 2 to 4 O at 1.82–2.04 Å, 2 to 4 F at 1.98–2.37 Å
   O: 3 Fe at 1.82–2.04 Å, 0 to 1 Mg at 1.96–2.04 Å
   F: 2 to 3 Fe at 1.98–2.37 Å, 0 to 1 Mg at 1.88–2.02 Å
B) P1, 342.5 Å³ per formula unit, relative energy 25.2 kcal/mol; a = 4.766 Å, b = 4.768 Å, c = 15.116 Å, α = 90.0 °, β = 90.6 °, γ = 94.2 °
   Mg: 3 F at 1.86–2.05 Å, 3 O at 1.91–2.22 Å
   Fe: 2 to 4 O at 1.84–2.07 Å, 2 to 4 F at 1.93–2.45 Å
   O: 3 Fe at 1.84–2.07 Å, 0 to 1 Mg at 1.91–2.22 Å
   F: 2 to 3 Fe at 1.93–2.45 Å, 0 to 1 Mg at 1.86–2.05 Å
C) P1, 345.2 Å³ per formula unit, relative energy 5.4 kcal/mol; a = 4.767 Å, b = 4.798 Å, c = 15.191 Å, α = 90.6 °, β = 92.6 °, γ = 95.9 °
   Mg: 3 F at 1.89–1.97 Å, 3 O at 1.96–2.25 Å
   Fe: 2 to 4 O at 1.79–2.06 Å, 2 to 4 F at 2.00–2.33 Å
   O: 3 Fe at 1.79–2.06 Å, 0 to 1 Mg at 1.96–2.25 Å
   F: 2 to 3 Fe at 2.00–2.33 Å, 0 to 1 Mg at 1.89–1.97 Å
D) P1, 349.3 Å³ per formula unit, relative energy 0.0 kcal/mol; a = 4.606 Å, b = 4.660 Å, c = 16.357 Å, α = 93.3 °, β = 93.8 °, γ = 92.7 °
   Mg: 2 F at 1.94 Å, 2 O at 2.03–2.06 Å
   Fe: 2 to 3 O at 1.83–2.03 Å, 2 to 4 F at 1.98–2.20 Å
   O: 2 to 3 Fe at 1.83–2.03 Å, 0 to 1 Mg at 2.03–2.06 Å
   F: 0 to 1 Mg at 1.94 Å, 2 to 3 Fe at 1.98–2.20 Å
E) Pm, 344.7 Å³ per formula unit, relative energy 6.3 kcal/mol; a = 4.757 Å, b = 15.116 Å, c = 4.815 Å, β = 95.5 °
   Mg: 3 F at 1.88–1.97 Å, 3 O at 1.94–2.18 Å
   Fe: 2 to 4 O at 1.78–2.03 Å, 1 to 4 F at 1.96–2.45 Å
   O: 3 Fe at 1.78–2.03 Å, 0 to 1 Mg at 1.94–2.18 Å
   F: 2 to 3 Fe at 1.96–2.45 Å, 0 to 1 Mg at 1.88–1.97 Å
F) P1, 340.0 Å³ per formula unit, relative energy 2.5 kcal/mol; a = 4.768 Å, b = 4.811 Å, c = 14.879 Å, α = 90.0 °, β = 90.0 °, γ = 95.0 °
   Mg: 2 F at 1.90 Å, 4 O at 2.05–2.08 Å
   Fe: 2 to 4 O at 1.87–2.05 Å, 2 to 4 F at 2.01–2.22 Å
   O: 3 Fe at 1.87–2.05 Å, 0 to 1 Mg at 2.05–2.08 Å
   F: 2 to 3 Fe at 2.01–2.22 Å, 0 to 1 Mg at 1.90 Å

* * *

Crystal structures (±3 kJ/mol per atom)

### LiFeF4
Space group Pmn2_1 (No. 31), 48 atoms in the conventional cell
Cell: a = 7.347 Å, b = 10.093 Å, c = 7.378 Å
Li ×2 at 0.5000 0.7275 0.2458; neighbours 5 F at 1.90–2.10 Å
Li ×2 at 0.5000 0.7206 0.8371; neighbours 5 F at 1.98–2.32 Å
Li ×2 at 0.5000 0.2285 0.9998; neighbours 5 F at 1.91–2.13 Å
Li ×2 at 0.5000 0.2132 0.5969; neighbours 5 F at 1.97–2.33 Å
Fe ×4 at 0.7459 0.4915 0.5007; neighbours 6 F at 1.80–2.00 Å
Fe ×4 at 0.7514 0.9893 0.7423; neighbours 6 F at 1.83–2.02 Å
F ×2 at 0.5000 0.9340 0.2118; neighbours 2 Fe at 2.00 Å, 1 Li at 2.10 Å
F ×2 at 0.5000 0.9130 0.7813; neighbours 1 Li at 1.98 Å, 2 Fe at 2.02 Å
F ×2 at 0.5000 0.4386 0.0248; neighbours 2 Fe at 2.00 Å, 1 Li at 2.13 Å
F ×2 at 0.5000 0.4060 0.5009; neighbours 2 Fe at 2.00 Å, 1 Li at 2.07 Å
F ×4 at 0.6672 0.6470 0.4091; neighbours 1 Fe at 1.80 Å, 1 Li at 1.90 Å
F ×4 at 0.6786 0.1769 0.1734; neighbours 1 Fe at 1.83 Å, 1 Li at 1.91 Å
F ×4 at 0.6624 0.1567 0.7954; neighbours 1 Fe at 1.85 Å, 2 Li at 1.97–2.05 Å
F ×4 at 0.6697 0.6825 0.0390; neighbours 1 Fe at 1.88 Å, 2 Li at 1.98–2.02 Å
F ×4 at 0.6880 0.0438 0.4937; neighbours 2 Fe at 1.94–1.97 Å, 1 Li at 2.33 Å
F ×4 at 0.6942 0.5531 0.7444; neighbours 2 Fe at 1.94–1.99 Å, 1 Li at 2.32 Å
Volume 68.4 Å³ per formula unit, formation energy -1575 kJ/mol

---

### LiFeF3
Space group Cc (No. 9), 20 atoms in the conventional cell
Cell: a = 8.841 Å, b = 5.132 Å, c = 5.455 Å, β = 121.56 °
Li ×4 at 0.0488 0.2581 0.4009; neighbours 6 F at 1.90–2.29 Å
Fe ×4 at 0.7583 0.7496 0.0269; neighbours 6 F at 1.98–2.13 Å
F ×4 at 0.0102 0.5920 0.2289; neighbours 2 Li at 1.90–2.13 Å, 2 Fe at 2.06–2.09 Å
F ×4 at 0.3200 0.6044 0.2430; neighbours 2 Li at 1.91–2.25 Å, 2 Fe at 2.04–2.08 Å
F ×4 at 0.6607 0.5694 0.2356; neighbours 2 Li at 1.91–2.29 Å, 2 Fe at 1.98–2.13 Å
Volume 52.7 Å³ per formula unit, formation energy -1320 kJ/mol

---

### Li2Fe3F8
Space group P2_1/c (No. 14), 26 atoms in the conventional cell
Cell: a = 6.339 Å, b = 5.216 Å, c = 11.117 Å, β = 124.64 °
Li ×4 at 0.8168 0.9835 0.3164; neighbours 4 F at 1.88–1.96 Å
Fe ×4 at 0.7654 0.0005 0.0016; neighbours 6 F at 1.99–2.15 Å
Fe ×2 at 0.5000 0.0000 0.5000; neighbours 6 F at 2.03–2.13 Å
F ×4 at 0.3829 0.1498 0.8806; neighbours 1 Li at 1.93 Å, 3 Fe at 2.13–2.15 Å
F ×4 at 0.3727 0.1715 0.6110; neighbours 1 Li at 1.96 Å, 2 Fe at 2.01–2.03 Å
F ×4 at 0.8578 0.1749 0.6149; neighbours 1 Li at 1.93 Å, 2 Fe at 1.99–2.08 Å
F ×4 at 0.8867 0.1791 0.8874; neighbours 1 Li at 1.88 Å, 2 Fe at 2.04 Å
Volume 151.2 Å³ per formula unit, formation energy -3295 kJ/mol

* * *

Li8FeO4F2 polymorphs (±10 kJ/mol)

a) P-1, 145.0 Å³ per formula unit, energy above the lowest 0.0 kJ/mol; a = 5.236 Å, b = 5.253 Å, c = 6.000 Å, α = 92.0 °, β = 103.4 °, γ = 114.1 °
   Li: 1 to 2 F at 1.87–1.98 Å, 2 to 3 O at 1.85–1.96 Å
   Fe: 4 O at 1.95–2.10 Å
   O: 5 Li at 1.85–1.96 Å, 1 Fe at 1.95–2.10 Å
   F: 5 Li at 1.87–1.98 Å

b) Cmc2_1, 142.3 Å³ per formula unit, energy above the lowest 41.3 kJ/mol; a = 9.402 Å, b = 5.675 Å, c = 10.670 Å
   Li: 2 to 4 O at 1.86–2.04 Å, 0 to 2 F at 1.91–2.07 Å
   Fe: 2 O at 1.83–1.88 Å, 2 F at 2.13 Å
   O: 0 to 1 Fe at 1.83–1.88 Å, 4 to 7 Li at 1.86–2.04 Å
   F: 4 Li at 1.91–2.07 Å, 1 Fe at 2.13 Å

c) P-1, 134.4 Å³ per formula unit, energy above the lowest 3.3 kJ/mol; a = 5.355 Å, b = 5.356 Å, c = 10.764 Å, α = 76.0 °, β = 82.4 °, γ = 63.8 °
   Li: 2 to 4 O at 1.85–2.31 Å, 0 to 2 F at 1.82–2.02 Å
   Fe: 4 O at 1.92–2.31 Å, 0 to 2 F at 2.26 Å
   O: 5 to 6 Li at 1.85–2.31 Å, 1 Fe at 1.92–2.31 Å
   F: 4 to 5 Li at 1.82–2.02 Å, 0 to 1 Fe at 2.26 Å

* * *

FeF3 polymorphs (±3 kJ/mol)

1) Pm-3m, 56.1 Å³ per formula unit, energy above the lowest 4.9 kJ/mol; a = 3.829 Å
   Fe (0.500, 0.500, 0.500): 6 F at 1.91 Å
   F (0.000, 0.500, 0.500): 2 Fe at 1.91 Å

2) Cmcm, 58.1 Å³ per formula unit, energy above the lowest 4.6 kJ/mol; a = 7.367 Å, b = 12.654 Å, c = 7.474 Å
   Fe (0.750, 0.750, 0.000): 6 F at 1.92 Å
   Fe (0.500, 0.000, 0.000): 6 F at 1.92 Å
   F (0.683, 0.895, 0.540): 2 Fe at 1.92 Å
   F (0.500, 0.716, 0.044): 2 Fe at 1.92 Å
   F (0.716, 0.722, 0.750): 2 Fe at 1.92 Å
   F (0.500, 0.965, 0.250): 2 Fe at 1.92 Å

3) R-3c, 49.7 Å³ per formula unit, energy above the lowest 0.0 kJ/mol; a = 5.084 Å, c = 13.329 Å
   Fe (0.333, 0.667, 0.167): 6 F at 1.92 Å
   F (0.392, 0.392, 0.250): 2 Fe at 1.92 Å

4) R-3c, 49.8 Å³ per formula unit, energy above the lowest 0.0 kJ/mol; a = 5.090 Å, c = 13.327 Å
   Fe (0.333, 0.667, 0.167): 6 F at 1.92 Å
   F (0.393, 0.393, 0.250): 2 Fe at 1.92 Å

5) Fd-3m, 67.8 Å³ per formula unit, energy above the lowest 10.2 kJ/mol; a = 10.278 Å; origin choice 2
   Fe (0.750, 0.750, 0.500): 6 F at 1.92 Å
   F (0.689, 0.875, 0.375): 2 Fe at 1.92 Å